## Crystal structure (computed, machine-learned potential, ±5 kJ/mol per atom)

Sm6Co2Sn
Space group Immm (No. 71), 36 atoms in the conventional cell
Cell: a = 9.373 Å, b = 9.708 Å, c = 10.182 Å
Sm ×8 at 0.2863 0.1868 0.0000
Sm ×8 at 0.0000 0.2058 0.2367
Sm ×8 at 0.8095 0.5000 0.8231
Co ×4 at 0.5000 0.0000 0.1138
Co ×4 at 0.0000 0.3468 0.0000
Sn ×2 at 0.5000 0.5000 0.0000
Sn ×2 at 0.5000 0.5000 0.5000
Volume 231.6 Å³ per formula unit, formation energy -280 kJ/mol